Relaxed crystal structure (calculated, from a machine-learned potential, ±3 kJ/mol per atom)

CrN4ClO4F2
Space group P1 (No. 1), 24 atoms in the conventional cell
Cell: a = 7.330 Å, b = 7.475 Å, c = 7.930 Å, α = 79.20 °, β = 73.28 °, γ = 76.97 °
Cr ×1 at 0.2645 0.6126 0.8955; neighbours 2 F at 1.78 Å, 3 O at 1.98–2.14 Å, 1 N at 2.22 Å, 1 Cl at 2.64 Å
Cr ×1 at 0.2685 0.4617 0.3558; neighbours 2 F at 1.76–1.78 Å, 2 O at 2.04–2.12 Å, 2 N at 2.12–2.30 Å, 1 Cl at 2.73 Å
N ×1 at 0.1057 0.0923 0.6041; neighbours 3 N at 1.44–1.46 Å
N ×1 at 0.1711 0.2658 0.5748; neighbours 3 N at 1.43 Å, 1 Cr at 2.12 Å
N ×1 at 0.0143 0.5120 0.0940; neighbours 3 N at 1.43 Å, 1 Cr at 2.22 Å
N ×1 at 0.8273 0.5906 0.1980; neighbours 3 N at 1.44–1.48 Å
N ×1 at 0.9790 0.4995 0.2837; neighbours 3 N at 1.44 Å, 1 Cr at 2.30 Å
N ×1 at 0.8943 0.3875 0.2079; neighbours 3 N at 1.43–1.48 Å
N ×1 at 0.0704 0.2005 0.7501; neighbours 3 N at 1.43–1.46 Å
N ×1 at 0.2664 0.1080 0.6711; neighbours 3 N at 1.44–1.46 Å
Cl ×1 at 0.2715 0.8281 0.2372; neighbours 4 O at 1.40–1.57 Å, 1 Cr at 2.73 Å
Cl ×1 at 0.6453 0.5289 0.7817; neighbours 4 O at 1.41–1.51 Å, 1 Cr at 2.64 Å
O ×1 at 0.4470 0.8836 0.2163; neighbours 1 Cl at 1.40 Å
O ×1 at 0.3164 0.6545 0.1367; neighbours 1 Cl at 1.57 Å, 2 Cr at 2.04–2.14 Å
O ×1 at 0.5030 0.7030 0.7483; neighbours 1 Cl at 1.51 Å, 1 Cr at 1.98 Å
O ×1 at 0.7500 0.4619 0.6202; neighbours 1 Cl at 1.41 Å
O ×1 at 0.5126 0.4053 0.8918; neighbours 1 Cl at 1.48 Å, 1 Cr at 2.10 Å
O ×1 at 0.7656 0.5635 0.8772; neighbours 1 Cl at 1.41 Å
O ×1 at 0.1965 0.7377 0.4173; neighbours 1 Cl at 1.47 Å, 1 Cr at 2.12 Å
O ×1 at 0.1291 0.9623 0.1776; neighbours 1 Cl at 1.40 Å
F ×1 at 0.0981 0.8263 0.8902; neighbours 1 Cr at 1.78 Å
F ×1 at 0.2139 0.5179 0.7267; neighbours 1 Cr at 1.79 Å
F ×1 at 0.3011 0.2785 0.2285; neighbours 1 Cr at 1.78 Å
F ×1 at 0.4999 0.4295 0.3926; neighbours 1 Cr at 1.76 Å
Volume 201.0 Å³ per formula unit, formation energy 37 kJ/mol